Relaxed crystal structures (computed, ±0.03 eV per atom)

### V4OF11
Space group P1 (No. 1), 32 atoms in the conventional cell
Cell: a = 5.086 Å, b = 5.328 Å, c = 16.879 Å, α = 83.39 °, β = 81.50 °, γ = 61.68 °
V ×1 at 0.6407 0.6112 0.1341; neighbours 1 O at 1.62 Å, 5 F at 1.92–2.04 Å
V ×1 at 0.1276 0.1274 0.6241; neighbours 5 F at 1.90–1.97 Å, 1 O at 1.99 Å
V ×1 at 0.2455 0.2483 0.2499; neighbours 5 F at 1.89–1.97 Å, 1 O at 2.00 Å
V ×1 at 0.7540 0.7508 0.7491; neighbours 6 F at 1.90–1.96 Å
V ×1 at 0.8689 0.8726 0.3764; neighbours 6 F at 1.89–1.97 Å
V ×1 at 0.3803 0.3728 0.8744; neighbours 6 F at 1.90–1.96 Å
V ×1 at 0.0055 0.9961 0.0015; neighbours 6 F at 1.90–1.97 Å
V ×1 at 0.4846 0.4893 0.5086; neighbours 1 O at 1.62 Å, 5 F at 1.91–2.04 Å
O ×1 at 0.3467 0.3508 0.5832; neighbours 2 V at 1.62–1.99 Å
O ×1 at 0.8456 0.4665 0.2079; neighbours 2 V at 1.62–2.00 Å
F ×1 at 0.8213 0.8497 0.0915; neighbours 2 V at 1.92–1.95 Å
F ×1 at 0.9106 0.3237 0.0593; neighbours 2 V at 1.92–1.94 Å
F ×1 at 0.4250 0.8204 0.5619; neighbours 2 V at 1.91–1.95 Å
F ×1 at 0.3187 0.9383 0.1879; neighbours 2 V at 1.91–1.94 Å
F ×1 at 0.6491 0.0234 0.2854; neighbours 2 V at 1.90–1.97 Å
F ×1 at 0.1551 0.5299 0.7838; neighbours 2 V at 1.91–1.95 Å
F ×1 at 0.3864 0.7857 0.0406; neighbours 2 V at 1.90–2.04 Å
F ×1 at 0.3997 0.4120 0.1604; neighbours 2 V at 1.91–1.95 Å
F ×1 at 0.9061 0.9079 0.6578; neighbours 2 V at 1.91–1.97 Å
F ×1 at 0.1053 0.7304 0.4651; neighbours 2 V at 1.92–1.94 Å
F ×1 at 0.1718 0.5502 0.3134; neighbours 2 V at 1.89–1.97 Å
F ×1 at 0.8290 0.4360 0.6866; neighbours 2 V at 1.92–1.94 Å
F ×1 at 0.0884 0.0832 0.3382; neighbours 2 V at 1.91–1.93 Å
F ×1 at 0.8967 0.2934 0.5348; neighbours 2 V at 1.91–1.94 Å
F ×1 at 0.5972 0.5873 0.8387; neighbours 2 V at 1.92 Å
F ×1 at 0.6152 0.2123 0.9629; neighbours 2 V at 1.91–1.93 Å
F ×1 at 0.6593 0.6616 0.4150; neighbours 2 V at 1.89–2.04 Å
F ×1 at 0.3508 0.9660 0.7139; neighbours 2 V at 1.90–1.96 Å
F ×1 at 0.6840 0.0585 0.8102; neighbours 2 V at 1.90–1.96 Å
F ×1 at 0.0824 0.6875 0.9386; neighbours 2 V at 1.91–1.95 Å
F ×1 at 0.5718 0.2042 0.4355; neighbours 2 V at 1.91–1.96 Å
F ×1 at 0.1768 0.1526 0.9092; neighbours 2 V at 1.90–1.97 Å
Volume 198.9 Å³ per formula unit, formation energy -49.45 eV per formula unit

---

### KPdPS4
Space group P4_2/mnm (No. 136), 28 atoms in the conventional cell
Cell: a = 8.516 Å, c = 10.429 Å
K ×4 at 0.5000 0.0000 0.7500; neighbours 8 S at 3.25–3.43 Å
P ×4 at 0.2493 0.2493 0.0000; neighbours 4 S at 2.04 Å
Pd ×2 at 0.0000 0.0000 0.5000; neighbours 4 S at 2.32 Å
Pd ×2 at 0.0000 0.0000 0.0000; neighbours 4 S at 2.34 Å
S ×8 at 0.8572 0.8572 0.1515; neighbours 1 P at 2.04 Å, 1 Pd at 2.34 Å, 2 K at 3.43 Å
S ×8 at 0.0118 0.7276 0.5000; neighbours 1 P at 2.04 Å, 1 Pd at 2.32 Å, 2 K at 3.25 Å
Volume 189.1 Å³ per formula unit, formation energy -5.03 eV per formula unit

---

### Pb2BiVO6
Space group P2_1/c (No. 14), 80 atoms in the conventional cell
Cell: a = 7.785 Å, b = 5.694 Å, c = 29.413 Å, β = 101.25 °
V ×4 at 0.6835 0.2948 0.1901; neighbours 4 O at 1.69–1.74 Å
V ×4 at 0.6290 0.2601 0.9515; neighbours 4 O at 1.68–1.73 Å
Bi ×4 at 0.9276 0.7538 0.6511; neighbours 6 O at 2.16–2.71 Å
Bi ×4 at 0.8695 0.7538 0.8923; neighbours 6 O at 2.19–2.70 Å
Pb ×4 at 0.4183 0.7924 0.1760; neighbours 7 O at 2.32–3.00 Å
Pb ×4 at 0.6515 0.2756 0.5776; neighbours 7 O at 2.35–2.81 Å
Pb ×4 at 0.8556 0.7446 0.0246; neighbours 5 O at 2.26–2.68 Å
Pb ×4 at 0.8101 0.7070 0.7701; neighbours 5 O at 2.21–2.89 Å
O ×4 at 0.2301 0.8498 0.0004; neighbours 1 V at 1.73 Å, 2 Pb at 2.48–2.67 Å
O ×4 at 0.1027 0.9727 0.4055; neighbours 2 Bi at 2.20–2.26 Å, 2 Pb at 2.35–2.54 Å
O ×4 at 0.3267 0.4518 0.0525; neighbours 1 V at 1.68 Å, 2 Pb at 2.68–2.81 Å, 1 Bi at 2.70 Å
O ×4 at 0.1403 0.4567 0.6712; neighbours 2 Bi at 2.19–2.36 Å, 2 Pb at 2.21–2.57 Å
O ×4 at 0.8852 0.1325 0.7238; neighbours 1 V at 1.74 Å, 2 Pb at 2.38–2.89 Å
O ×4 at 0.5261 0.2440 0.7215; neighbours 1 V at 1.69 Å, 3 Pb at 2.68–3.00 Å
O ×4 at 0.5867 0.7660 0.0427; neighbours 1 V at 1.73 Å, 2 Pb at 2.26–2.81 Å
O ×4 at 0.3372 0.8854 0.0978; neighbours 1 V at 1.73 Å, 1 Pb at 2.32 Å, 1 Bi at 2.66 Å
O ×4 at 0.6933 0.4515 0.6564; neighbours 1 V at 1.73 Å, 2 Pb at 2.49–2.74 Å, 1 Bi at 2.54 Å
O ×4 at 0.8183 0.0265 0.3354; neighbours 2 Bi at 2.29–2.31 Å, 2 Pb at 2.33–2.36 Å
O ×4 at 0.0834 0.4677 0.4089; neighbours 2 Bi at 2.16–2.28 Å, 2 Pb at 2.30–2.50 Å
O ×4 at 0.6228 0.5159 0.1501; neighbours 1 V at 1.72 Å, 2 Pb at 2.46–2.75 Å, 1 Bi at 2.71 Å
Volume 159.8 Å³ per formula unit, formation energy -16.60 eV per formula unit

---

### KTbS2O9
Space group P2_1/c (No. 14), 52 atoms in the conventional cell
Cell: a = 9.771 Å, b = 8.683 Å, c = 10.190 Å, β = 117.69 °
K ×4 at 0.7624 0.7788 0.7768; neighbours 9 O at 2.66–3.08 Å
Tb ×4 at 0.7426 0.3610 0.9843; neighbours 9 O at 2.32–2.68 Å
S ×4 at 0.9445 0.1337 0.3289; neighbours 4 O at 1.47 Å
S ×4 at 0.5353 0.1748 0.6322; neighbours 4 O at 1.46–1.48 Å
O ×4 at 0.9084 0.2181 0.1920; neighbours 1 S at 1.47 Å, 1 Tb at 2.34 Å, 1 K at 3.08 Å
O ×4 at 0.9528 0.2392 0.4466; neighbours 1 S at 1.48 Å, 1 Tb at 2.42 Å, 1 K at 2.92 Å
O ×4 at 0.9061 0.5575 0.1256; neighbours 1 S at 1.47 Å, 1 Tb at 2.32 Å, 1 K at 2.89 Å
O ×4 at 0.8228 0.0217 0.3074; neighbours 1 S at 1.47 Å, 1 Tb at 2.49 Å, 1 K at 2.66 Å
O ×4 at 0.6700 0.4294 0.1818; neighbours 1 S at 1.48 Å, 1 Tb at 2.50 Å, 1 K at 2.71 Å
O ×4 at 0.6062 0.5895 0.8991; neighbours 1 S at 1.47 Å, 1 Tb at 2.32 Å, 1 K at 2.89 Å
O ×4 at 0.4783 0.7482 0.0043; neighbours 1 S at 1.48 Å, 1 Tb at 2.41 Å, 1 K at 2.88 Å
O ×4 at 0.5583 0.2904 0.7452; neighbours 1 S at 1.46 Å, 1 Tb at 2.34 Å, 1 K at 3.04 Å
O ×4 at 0.7433 0.0539 0.9565; neighbours 1 Tb at 2.68 Å, 1 K at 3.07 Å
Volume 191.4 Å³ per formula unit, formation energy -25.85 eV per formula unit

* * *

Relaxed crystal structures (±5 kJ/mol per atom)

### LiScRh2
Space group P4/mmm (No. 123), 4 atoms in the conventional cell
Cell: a = 4.259 Å, c = 3.173 Å
Li ×1 at 0.0000 0.0000 0.0000
Sc ×1 at 0.5000 0.5000 0.0000
Rh ×2 at 0.0000 0.5000 0.5000
Volume 57.5 Å³ per formula unit, formation energy -190 kJ/mol

### Li3V3O5F3
Space group P1 (No. 1), 14 atoms in the conventional cell
Cell: a = 5.832 Å, b = 5.844 Å, c = 5.883 Å, α = 60.61 °, β = 62.26 °, γ = 61.37 °
Li ×1 at 0.2629 0.9985 0.0363
Li ×1 at 0.4816 0.2476 0.2096
Li ×1 at 0.8758 0.6282 0.6204
V ×1 at 0.3663 0.6135 0.6330
V ×1 at 0.8729 0.1273 0.6311
V ×1 at 0.8948 0.5988 0.1083
O ×1 at 0.1225 0.4022 0.8748
O ×1 at 0.0691 0.4115 0.3600
O ×1 at 0.1183 0.8850 0.4241
O ×1 at 0.6354 0.3880 0.8216
O ×1 at 0.6716 0.8600 0.9029
F ×1 at 0.6255 0.3807 0.3673
F ×1 at 0.1298 0.8580 0.8830
F ×1 at 0.6235 0.8506 0.3777
Volume 146.2 Å³ per formula unit, formation energy -3504 kJ/mol

### SiO2
Space group R-3 (No. 148), 360 atoms in the conventional cell
Cell: a = 13.775 Å, c = 40.668 Å
Si ×18 at 0.0689 0.7318 0.7369
Si ×18 at 0.2920 0.9496 0.7354
Si ×18 at 0.4668 0.9258 0.7747
Si ×18 at 0.5326 0.0680 0.8383
Si ×18 at 0.4521 0.9053 0.8983
Si ×18 at 0.2211 0.9916 0.9995
Si ×6 at 0.3333 0.6667 0.8652
Si ×6 at 0.3333 0.6667 0.7868
O ×18 at 0.0342 0.6194 0.7572
O ×18 at 0.4038 0.9805 0.7556
O ×18 at 0.9845 0.7751 0.7467
O ×18 at 0.2554 0.0403 0.7431
O ×18 at 0.1951 0.8261 0.7463
O ×18 at 0.0622 0.7082 0.6980
O ×18 at 0.3137 0.9523 0.6965
O ×18 at 0.4869 0.9670 0.8121
O ×18 at 0.3922 0.7922 0.7731
O ×18 at 0.4976 0.0121 0.8742
O ×18 at 0.4776 0.1448 0.8314
O ×18 at 0.4136 0.7929 0.8775
O ×18 at 0.4327 0.5563 0.6761
O ×6 at 0.3333 0.6667 0.8259
Volume 55.7 Å³ per formula unit, formation energy -914 kJ/mol